Ternary fluorides from CsF and fluorides of group 14 (calculated, ±1.5 kcal/mol)

- Si: reaction SiF4 + 2 CsF -> Cs2SiF6, energy per formula unit of product -57 kcal/mol, change in volume -6.9 %
- Ge: reaction GeF4 + 2 CsF -> Cs2GeF6, energy per formula unit of product -69 kcal/mol, change in volume -4.4 %
- Sn: reaction SnF4 + 2 CsF -> Cs2SnF6, energy per formula unit of product -61 kcal/mol, change in volume -1.0 %

Solid-state reactions, energies at 0 K

2 SbF5 + CsF -> CsSb2F11   -247 ± 10 kJ/mol
2 ThF4 + KF -> KTh2F9   -102 ± 8 kJ/mol
ZrF4 + RbF -> RbZrF5   -86 ± 5 kJ/mol

Ternary fluorides from CoF3 and fluorides of the alkaline earth metals (±0.05 eV)

element  reaction              energy per formula unit of product (eV)  change in volume (%)
Mg       MgF2 + CoF3 ⟶ MgCoF5  0.28                                     5.2
Ca       CaF2 + CoF3 ⟶ CaCoF5  -0.09                                    13.9
Sr       SrF2 + CoF3 ⟶ SrCoF5  -0.19                                    -4.0